Crystal structures (calculated, ±0.04 eV per atom)

### TlSe
Space group Pm-3m (No. 221), 2 atoms in the conventional cell
Cell: a = 3.648 Å
Tl ×1 at 0.5000 0.5000 0.5000; neighbours 8 Se at 3.16 Å
Se ×1 at 0.0000 0.0000 0.0000; neighbours 8 Tl at 3.16 Å
Volume 48.6 Å³ per formula unit, formation energy -0.14 eV per formula unit
Same arrangement of atoms: RbF, SnSb, MnS, AgBr

### TlU2Se6
Space group Immm (No. 71), 18 atoms in the conventional cell
Cell: a = 4.041 Å, b = 5.463 Å, c = 21.607 Å
U ×4 at 0.0000 0.0000 0.6782; neighbours 8 Se at 2.88–2.93 Å
Tl ×2 at 0.5000 0.0000 0.0000; neighbours 8 Se at 3.32 Å
Se ×4 at 0.5000 0.0000 0.7732; neighbours 4 U at 2.88–2.93 Å
Se ×8 at 0.5000 0.2496 0.6043; neighbours 2 Se at 2.73 Å, 2 U at 2.91 Å, 2 Tl at 3.32 Å
Volume 238.5 Å³ per formula unit, formation energy -10.42 eV per formula unit

* * *

Crystal structures (±0.03 eV/atom)

TlV5Se8
Space group C2/m (No. 12), 28 atoms in the conventional cell
Cell: a = 18.200 Å, b = 3.429 Å, c = 8.882 Å, β = 103.85 °
Tl ×2 at 0.0000 0.0000 0.5000; neighbours 10 Se at 3.32–3.36 Å
V ×4 at 0.6476 0.5000 0.9968; neighbours 6 Se at 2.41–2.69 Å
V ×4 at 0.7899 0.0000 0.6476; neighbours 6 Se at 2.43–2.60 Å
V ×2 at 0.5000 0.0000 0.0000; neighbours 6 Se at 2.51 Å
Se ×4 at 0.6587 0.0000 0.5026; neighbours 3 V at 2.43–2.49 Å, 2 Tl at 3.35 Å
Se ×4 at 0.7585 0.5000 0.8433; neighbours 5 V at 2.59–2.69 Å
Se ×4 at 0.5715 0.5000 0.1847; neighbours 4 V at 2.41–2.60 Å, 1 Tl at 3.36 Å
Se ×4 at 0.5849 0.0000 0.8140; neighbours 3 V at 2.45–2.52 Å, 2 Tl at 3.32 Å
Volume 269.1 Å³ per formula unit, formation energy -0.829 eV/atom

---

TlYbSe2
Space group R-3m (No. 166), 12 atoms in the conventional cell
Cell: a = 4.074 Å, c = 22.904 Å
Yb ×3 at 0.0000 0.0000 0.0000; neighbours 6 Se at 2.82 Å
Tl ×3 at 0.3333 0.6667 0.1667; neighbours 6 Se at 3.27 Å
Se ×6 at 0.0000 0.0000 0.2655; neighbours 3 Yb at 2.82 Å, 3 Tl at 3.27 Å
Volume 109.7 Å³ per formula unit, formation energy -1.364 eV/atom
Same arrangement of atoms: TlBiS2, TlHoSe2, KEuS2, KTiS2

---

Tl4ZrSe4
Space group P-1 (No. 2), 45 atoms in the conventional cell
Cell: a = 9.233 Å, b = 9.244 Å, c = 15.964 Å, α = 105.48 °, β = 104.10 °, γ = 90.22 °
Zr ×2 at 0.6866 0.0178 0.5998; neighbours 6 Se at 2.64–2.77 Å
Zr ×2 at 0.3041 0.1781 0.1996; neighbours 6 Se at 2.64–2.78 Å
Zr ×1 at 0.5000 0.0000 0.0000; neighbours 6 Se at 2.69–2.71 Å
Tl ×2 at 0.0848 0.0564 0.8014; neighbours 5 Se at 2.94–3.35 Å
Tl ×2 at 0.7234 0.2264 0.4007; neighbours 5 Se at 3.01–3.29 Å
Tl ×2 at 0.0881 0.2302 0.5974; neighbours 4 Se at 2.92–3.21 Å
Tl ×2 at 0.4466 0.2277 0.7963; neighbours 5 Se at 3.00–3.33 Å
Tl ×2 at 0.0892 0.3829 0.3927; neighbours 4 Se at 2.98–3.26 Å
Tl ×2 at 0.7033 0.3982 0.1946; neighbours 4 Se at 2.96–3.30 Å
Tl ×2 at 0.4569 0.4123 0.5998; neighbours 5 Se at 2.96–3.28 Å
Tl ×2 at 0.0874 0.5798 0.1988; neighbours 4 Se at 2.92–3.23 Å
Tl ×2 at 0.7255 0.6077 0.0021; neighbours 4 Se at 2.94–3.31 Å
Tl ×2 at 0.0978 0.7648 0.0060; neighbours 5 Se at 2.98–3.32 Å
Se ×2 at 0.0380 0.0598 0.4016; neighbours 1 Zr at 2.65 Å, 5 Tl at 2.92–3.29 Å
Se ×2 at 0.3909 0.0672 0.5817; neighbours 2 Zr at 2.70–2.73 Å, 4 Tl at 3.01–3.26 Å
Se ×2 at 0.2225 0.0694 0.0177; neighbours 2 Zr at 2.71 Å, 4 Tl at 2.98–3.35 Å
Se ×2 at 0.5857 0.0926 0.1822; neighbours 2 Zr at 2.71–2.78 Å, 4 Tl at 2.96–3.33 Å
Se ×2 at 0.0243 0.2411 0.1954; neighbours 1 Zr at 2.64 Å, 5 Tl at 2.94–3.30 Å
Se ×2 at 0.3845 0.2614 0.3821; neighbours 2 Zr at 2.72–2.77 Å, 4 Tl at 2.98–3.28 Å
Se ×2 at 0.3752 0.4530 0.1956; neighbours 1 Zr at 2.64 Å, 5 Tl at 2.92–3.33 Å
Se ×2 at 0.2437 0.7025 0.3953; neighbours 1 Zr at 2.64 Å, 5 Tl at 2.96–3.26 Å
Se ×2 at 0.4277 0.7192 0.0027; neighbours 1 Zr at 2.69 Å, 5 Tl at 2.94–3.31 Å
Se ×2 at 0.2593 0.8977 0.2197; neighbours 2 Zr at 2.70–2.74 Å, 4 Tl at 3.00–3.26 Å
Volume 254.0 Å³ per formula unit, formation energy -0.769 eV/atom

---

TmSe2
Space group P4/nmm (No. 129), 6 atoms in the conventional cell, origin choice 2
Cell: a = 3.999 Å, c = 8.127 Å
Tm ×2 at 0.2500 0.2500 0.7256; neighbours 9 Se at 2.90–2.99 Å
Se ×2 at 0.2500 0.7500 0.0000; neighbours 4 Se at 2.83 Å, 4 Tm at 2.99 Å
Se ×2 at 0.2500 0.2500 0.3693; neighbours 5 Tm at 2.90–2.93 Å
Volume 65.0 Å³ per formula unit, formation energy -1.762 eV/atom
Same arrangement of atoms: EuSe2, ScSe2, HoSe2, TbSe2

---

TmSe
Space group Fm-3m (No. 225), 8 atoms in the conventional cell
Cell: a = 5.731 Å
Tm ×4 at 0.0000 0.5000 0.5000; neighbours 6 Se at 2.87 Å
Se ×4 at 0.0000 0.0000 0.5000; neighbours 6 Tm at 2.87 Å
Volume 47.1 Å³ per formula unit, formation energy -2.019 eV/atom
Same arrangement of atoms: GdS, MnSb, KN, SmN

---

Tm2Se3
Space group Fddd (No. 70), 80 atoms in the conventional cell, origin choice 2
Cell: a = 8.076 Å, b = 11.316 Å, c = 24.062 Å
Tm ×16 at 0.6250 0.1250 0.7091; neighbours 6 Se at 2.80–2.83 Å
Tm ×16 at 0.6250 0.1250 0.3717; neighbours 6 Se at 2.80–2.83 Å
Se ×16 at 0.3677 0.6250 0.6250; neighbours 4 Tm at 2.82 Å
Se ×32 at 0.8830 0.1276 0.2939; neighbours 4 Tm at 2.80–2.83 Å
Volume 137.4 Å³ per formula unit, formation energy -2.133 eV/atom

---

YbTmSe2
Space group R-3m (No. 166), 12 atoms in the conventional cell
Cell: a = 4.110 Å, c = 20.178 Å
Yb ×3 at 0.3333 0.6667 0.6667; neighbours 6 Se at 2.92 Å
Tm ×3 at 0.0000 0.0000 0.5000; neighbours 6 Se at 2.89 Å
Se ×6 at 0.3333 0.6667 0.4180; neighbours 3 Tm at 2.89 Å, 3 Yb at 2.92 Å
Volume 98.4 Å³ per formula unit, formation energy -2.121 eV/atom
Same arrangement of atoms: Ti2CN, LiHoS2, U2PS, NaDySe2

---

YbTm2Se4
Space group P2/m (No. 10), 7 atoms in the conventional cell
Cell: a = 6.932 Å, b = 4.071 Å, c = 7.112 Å, β = 108.06 °
Yb ×1 at 0.0000 0.0000 0.5000; neighbours 6 Se at 2.91–2.95 Å
Tm ×1 at 0.5000 0.0000 0.0000; neighbours 6 Se at 2.78–2.84 Å
Tm ×1 at 0.0000 0.5000 0.0000; neighbours 6 Se at 2.82–2.84 Å
Se ×2 at 0.2589 0.5000 0.7592; neighbours 3 Tm at 2.84 Å, 2 Yb at 2.95 Å
Se ×2 at 0.7584 0.0000 0.7695; neighbours 3 Tm at 2.78–2.82 Å, 1 Yb at 2.91 Å
Volume 190.8 Å³ per formula unit, formation energy -2.155 eV/atom